Relaxed crystal structure (calculated, ±0.05 eV/atom)

### Pb7ZrN6
Space group Pbcn (No. 60), 56 atoms in the conventional cell
Cell: a = 12.217 Å, b = 7.057 Å, c = 13.009 Å
Zr ×4 at 0.5000 0.3444 0.7500
Pb ×8 at 0.5082 0.2586 0.0188
Pb ×8 at 0.7255 0.3110 0.6162
Pb ×8 at 0.7705 0.0299 0.8579
Pb ×4 at 0.5000 0.9071 0.7500
N ×8 at 0.6195 0.1448 0.7726
N ×8 at 0.6824 0.2019 0.4576
N ×8 at 0.9469 0.9596 0.6077
Volume 280.4 Å³ per formula unit, formation energy 0.366 eV/atom

* * *

Relaxed crystal structure (±0.05 eV per atom)

### Pd2N
Space group Pnnm (No. 58), 6 atoms in the conventional cell
Cell: a = 4.776 Å, b = 5.389 Å, c = 2.891 Å
Pd ×4 at 0.2695 0.6872 0.0000
N ×2 at 0.5000 0.0000 0.0000
Volume 37.2 Å³ per formula unit, formation energy 2.18 eV per formula unit